## Crystal structures of YWO3 (computed, ±3 kJ/mol)

a) Cm, 63.1 Å³ per formula unit, energy above the lowest 0.0 kJ/mol; a = 6.034 Å, b = 10.440 Å, c = 12.015 Å, β = 91.1 °
   Y: 7 O at 2.18–2.55 Å
   W: 5 O at 1.94–2.29 Å, 0 to 2 W at 2.52 Å
   O: 1 to 3 W at 1.94–2.29 Å, 1 to 3 Y at 2.18–2.55 Å

b) Pnma, 59.9 Å³ per formula unit, energy above the lowest 82.7 kJ/mol; a = 5.859 Å, b = 7.633 Å, c = 5.353 Å
   Y: 8 O at 2.21–2.69 Å
   W: 6 O at 2.10 Å
   O: 2 W at 2.10 Å, 2 to 3 Y at 2.21–2.69 Å

c) P6_3/mmc, 65.8 Å³ per formula unit, energy above the lowest 128.5 kJ/mol; a = 3.495 Å, c = 12.438 Å
   Y: 8 O at 2.26–3.11 Å
   W: 5 O at 2.02–2.08 Å
   O: 1 to 3 W at 2.02–2.08 Å, 2 to 3 Y at 2.26–3.11 Å

d) Pm-3m, 60.9 Å³ per formula unit, energy above the lowest 273.1 kJ/mol; a = 3.935 Å
   Y: 12 O at 2.78 Å
   W: 6 O at 1.97 Å
   O: 2 W at 1.97 Å, 4 Y at 2.78 Å

## Crystal structures of BaSrYWO6 (±6 kJ/mol)

1) P-1, 142.7 Å³ per formula unit, energy above the lowest 0.5 kJ/mol; a = 5.845 Å, b = 5.847 Å, c = 8.354 Å, α = 89.9 °, β = 89.6 °, γ = 89.8 °
   Ba: 12 O at 2.74–3.44 Å
   Sr: 12 O at 2.58–3.27 Å
   Y: 6 O at 2.18–2.27 Å
   W: 6 O at 1.92–2.01 Å
   O: 1 W at 1.92–2.01 Å, 1 Y at 2.18–2.27 Å, 2 Ba at 2.74–3.44 Å, 2 Sr at 2.58–3.27 Å

2) F-43m, 143.6 Å³ per formula unit, energy above the lowest 14.5 kJ/mol; a = 8.312 Å
   Ba: 12 O at 2.94 Å
   Sr: 12 O at 2.94 Å
   Y: 6 O at 2.20 Å
   W: 6 O at 1.96 Å
   O: 1 W at 1.96 Å, 1 Y at 2.20 Å, 2 Sr at 2.94 Å, 2 Ba at 2.94 Å

3) P2, 142.5 Å³ per formula unit, energy above the lowest 0.0 kJ/mol; a = 8.235 Å, b = 8.404 Å, c = 8.237 Å, β = 90.1 °
   Ba: 12 O at 2.66–3.40 Å
   Sr: 10 to 12 O at 2.54–3.26 Å
   Y: 6 O at 2.18–2.27 Å
   W: 6 O at 1.92–2.01 Å
   O: 1 W at 1.92–2.01 Å, 1 Y at 2.18–2.27 Å, 1 to 3 Ba at 2.66–3.40 Å, 1 to 3 Sr at 2.54–3.26 Å

## Crystal structures of YW2SbO8 (±7 meV/atom)

A) P1, 151.1 Å³ per formula unit, relative energy 0 meV/atom
   Y: 8 O at 2.25–2.60 Å
   Sb: 3 O at 2.00–2.08 Å
   W: 6 O at 1.76–2.21 Å
   O: 1 to 2 W at 1.76–2.21 Å, 0 to 1 Sb at 2.00–2.08 Å, 1 Y at 2.25–2.60 Å

B) P1, 152.4 Å³ per formula unit, relative energy 59 meV/atom
   Y: 8 O at 2.30–2.51 Å
   Sb: 3 O at 2.03–2.21 Å
   W: 6 O at 1.75–2.14 Å
   O: 1 to 2 W at 1.75–2.14 Å, 1 Y at 2.30–2.51 Å, 0 to 1 Sb at 2.03–2.21 Å

## Crystal structures of MgCuYW2O8

A) P1, 153.9 Å³ per formula unit, relative energy 11 meV/atom; a = 5.266 Å, b = 5.804 Å, c = 6.041 Å, α = 108.5 °, β = 90.5 °, γ = 116.7 °
   Y: 6 O at 2.21–2.36 Å
   Mg: 6 O at 2.05–2.24 Å
   Cu: 3 O at 1.89–2.13 Å
   W: 6 O at 1.81–2.17 Å
   O: 1 to 2 W at 1.81–2.17 Å, 0 to 1 Mg at 2.05–2.24 Å, 0 to 1 Y at 2.21–2.36 Å, 0 to 1 Cu at 1.89–2.13 Å

B) P1, 158.8 Å³ per formula unit, relative energy 0 meV/atom; a = 5.056 Å, b = 5.949 Å, c = 6.030 Å, α = 74.1 °, β = 87.0 °, γ = 65.8 °
   Y: 6 O at 2.21–2.44 Å
   Mg: 6 O at 1.96–2.19 Å
   Cu: 3 O at 1.86–2.44 Å
   W: 6 O at 1.80–2.13 Å, 1 W at 2.67 Å
   O: 0 to 1 Mg at 1.96–2.19 Å, 1 to 2 W at 1.80–2.13 Å, 0 to 1 Y at 2.21–2.44 Å, 0 to 1 Cu at 1.86–2.44 Å

C) P1, 162.3 Å³ per formula unit, relative energy 80 meV/atom; a = 5.053 Å, b = 5.682 Å, c = 6.355 Å, α = 76.5 °, β = 88.8 °, γ = 66.6 °
   Y: 6 O at 2.19–2.39 Å
   Mg: 6 O at 2.01–2.14 Å
   Cu: 3 O at 1.95–2.00 Å
   W: 6 O at 1.75–2.71 Å
   O: 1 to 2 W at 1.75–2.71 Å, 0 to 1 Y at 2.19–2.39 Å, 0 to 1 Cu at 1.95–2.00 Å, 0 to 1 Mg at 2.01–2.14 Å